Relaxed crystal structures (calculated, ±5 kJ/mol per atom)

### LiMoP2O8
Space group P1 (No. 1), 12 atoms in the conventional cell
Cell: a = 4.761 Å, b = 5.013 Å, c = 6.868 Å, α = 88.73 °, β = 81.56 °, γ = 62.56 °
Li ×1 at 0.2926 0.0975 0.5223; neighbours 4 O at 1.85–2.20 Å
Mo ×1 at 0.3115 0.3198 0.0121; neighbours 6 O at 1.83–2.07 Å
P ×1 at 0.8970 0.9909 0.2555; neighbours 4 O at 1.47–1.59 Å
P ×1 at 0.7229 0.6585 0.7644; neighbours 4 O at 1.47–1.62 Å
O ×1 at 0.0755 0.4261 0.7689; neighbours 1 P at 1.55 Å, 1 Mo at 2.07 Å, 1 Li at 2.17 Å
O ×1 at 0.6081 0.6971 0.5738; neighbours 1 P at 1.47 Å, 1 Li at 1.94 Å
O ×1 at 0.6564 0.9534 0.8687; neighbours 1 P at 1.53 Å, 1 Mo at 1.97 Å
O ×1 at 0.9810 0.0154 0.4490; neighbours 1 P at 1.47 Å, 1 Li at 1.85 Å
O ×1 at 0.9881 0.6750 0.1743; neighbours 1 P at 1.53 Å, 1 Mo at 1.96 Å
O ×1 at 0.5326 0.1871 0.2492; neighbours 1 P at 1.56 Å, 1 Mo at 2.00 Å, 1 Li at 2.20 Å
O ×1 at 0.5259 0.5293 0.9150; neighbours 1 P at 1.62 Å, 1 Mo at 1.83 Å
O ×1 at 0.0751 0.1165 0.0943; neighbours 1 P at 1.59 Å, 1 Mo at 1.86 Å
Volume 143.7 Å³ per formula unit, formation energy -2643 kJ/mol

---

### Ag2MgO4
Space group Imma (No. 74), 28 atoms in the conventional cell
Cell: a = 6.624 Å, b = 6.645 Å, c = 7.259 Å
Mg ×4 at 0.7500 0.2500 0.7500; neighbours 6 O at 2.06–2.11 Å
Ag ×4 at 0.0000 0.7500 0.8827; neighbours 4 O at 2.11–2.17 Å
Ag ×4 at 0.5000 0.0000 0.0000; neighbours 6 O at 2.04–2.12 Å
O ×8 at 0.5000 0.0546 0.7241; neighbours 2 Ag at 2.04–2.17 Å, 2 Mg at 2.11 Å
O ×8 at 0.6965 0.2500 0.0295; neighbours 1 Mg at 2.06 Å, 3 Ag at 2.11 Å
Volume 79.9 Å³ per formula unit, formation energy -459 kJ/mol

---

### CuH6N2S2O8
Space group P1 (No. 1), 38 atoms in the conventional cell
Cell: a = 5.737 Å, b = 6.930 Å, c = 12.977 Å, α = 88.71 °, β = 89.90 °, γ = 76.87 °
Cu ×1 at 0.0194 0.6452 0.0628; neighbours 1 N at 1.80 Å, 2 O at 1.97–2.01 Å
Cu ×1 at 0.9631 0.8580 0.5589; neighbours 1 N at 1.81 Å, 2 O at 1.96–2.01 Å
H ×1 at 0.6420 0.8279 0.0584
H ×1 at 0.5359 0.1733 0.8902
H ×1 at 0.3420 0.6731 0.5627
H ×1 at 0.5432 0.3101 0.3987
H ×1 at 0.6864 0.2119 0.1313; neighbours 1 S at 1.34 Å
H ×1 at 0.2134 0.8568 0.7973; neighbours 1 S at 1.34 Å
H ×1 at 0.3113 0.2795 0.6222; neighbours 1 S at 1.34 Å
H ×1 at 0.7696 0.6384 0.3058; neighbours 1 S at 1.34 Å
H ×1 at 0.4762 0.4076 0.4181
H ×1 at 0.2879 0.6375 0.6104
H ×1 at 0.6315 0.0814 0.8988
H ×1 at 0.6884 0.8590 0.1082
S ×1 at 0.8974 0.2641 0.1304; neighbours 1 H at 1.34 Å, 3 O at 1.44–1.48 Å
S ×1 at 0.2424 0.6966 0.8598; neighbours 1 H at 1.34 Å, 3 O at 1.44–1.48 Å
S ×1 at 0.0957 0.2352 0.6231; neighbours 1 H at 1.34 Å, 3 O at 1.44–1.48 Å
S ×1 at 0.7363 0.8039 0.3605; neighbours 1 H at 1.34 Å, 3 O at 1.44–1.48 Å
N ×1 at 0.9374 0.3762 0.8474; neighbours 1 O at 1.07 Å
N ×1 at 0.1944 0.6752 0.1741; neighbours 1 O at 1.16 Å, 1 Cu at 1.80 Å
N ×1 at 0.1391 0.1627 0.3498; neighbours 1 O at 1.07 Å
N ×1 at 0.7839 0.8237 0.6694; neighbours 1 O at 1.16 Å, 1 Cu at 1.81 Å
O ×1 at 0.5424 0.8026 0.4311; neighbours 1 S at 1.44 Å
O ×1 at 0.1127 0.0918 0.5392; neighbours 1 S at 1.48 Å, 1 Cu at 2.01 Å
O ×1 at 0.4474 0.6918 0.9241; neighbours 1 S at 1.44 Å
O ×1 at 0.8734 0.4100 0.0442; neighbours 1 S at 1.48 Å, 1 Cu at 2.01 Å
O ×1 at 0.9142 0.3588 0.2288; neighbours 1 S at 1.46 Å
O ×1 at 0.2639 0.5262 0.7936; neighbours 1 S at 1.46 Å
O ×1 at 0.0753 0.1402 0.7230; neighbours 1 S at 1.46 Å
O ×1 at 0.6927 0.9694 0.2873; neighbours 1 S at 1.45 Å
O ×1 at 0.0804 0.0875 0.1159; neighbours 1 S at 1.44 Å
O ×1 at 0.0136 0.7315 0.9172; neighbours 1 S at 1.48 Å, 1 Cu at 1.97 Å
O ×1 at 0.9206 0.4167 0.6050; neighbours 1 S at 1.44 Å
O ×1 at 0.9696 0.7829 0.4138; neighbours 1 S at 1.48 Å, 1 Cu at 1.96 Å
O ×1 at 0.3854 0.6163 0.2081; neighbours 1 N at 1.16 Å
O ×1 at 0.7838 0.4705 0.8121; neighbours 1 N at 1.07 Å
O ×1 at 0.5914 0.8882 0.6994; neighbours 1 N at 1.16 Å
O ×1 at 0.1960 0.0184 0.3189; neighbours 1 N at 1.07 Å
Volume 251.1 Å³ per formula unit, formation energy -908 kJ/mol

Relaxed crystal structures (±0.05 eV/atom)

Rb8SbO3
Space group Pm-3m (No. 221), 12 atoms in the conventional cell
Cell: a = 7.253 Å
Rb ×8 at 0.2710 0.2710 0.2710; neighbours 3 O at 3.06 Å, 1 Sb at 3.40 Å
Sb ×1 at 0.0000 0.0000 0.0000; neighbours 8 Rb at 3.40 Å
O ×3 at 0.0000 0.5000 0.5000; neighbours 8 Rb at 3.06 Å
Volume 381.5 Å³ per formula unit, formation energy -0.761 eV/atom
Same arrangement of atoms: K8SbO3, Rb8AsO3, MgTi3H8, Mg3TiH8

---

Co3Mo3N
Space group Fd-3m (No. 227), 112 atoms in the conventional cell, origin choice 2
Cell: a = 10.962 Å
Co ×16 at 0.7500 0.5000 0.2500; neighbours 6 Co at 2.36 Å, 6 Mo at 2.73 Å
Co ×32 at 0.5441 0.7059 0.0441; neighbours 6 Co at 2.36–2.51 Å, 6 Mo at 2.64–2.72 Å
Mo ×48 at 0.8750 0.3750 0.0740; neighbours 2 N at 2.10 Å, 6 Co at 2.64–2.73 Å, 4 Mo at 2.85 Å
N ×16 at 0.2500 0.5000 0.2500; neighbours 6 Mo at 2.10 Å
Volume 82.3 Å³ per formula unit, formation energy -0.160 eV/atom
Same arrangement of atoms: Fe3W3N, Zn3Ti3N, Ni3Mo3N, Ni3Ti3O

---

ErTc2
Space group P6_3/mmc (No. 194), 12 atoms in the conventional cell
Cell: a = 5.326 Å, c = 8.761 Å
Er ×4 at 0.3333 0.6667 0.4376; neighbours 12 Tc at 3.12 Å, 4 Er at 3.26–3.29 Å
Tc ×2 at 0.0000 0.0000 0.5000; neighbours 6 Tc at 2.70 Å, 6 Er at 3.12 Å
Tc ×6 at 0.8288 0.1712 0.2500; neighbours 6 Tc at 2.59–2.74 Å, 6 Er at 3.12 Å
Volume 53.8 Å³ per formula unit, formation energy -0.238 eV/atom
Same arrangement of atoms: ZrTc2, KSn2, Li2Ca, MgAg2

---

Li4Sn2Nb3V3O16
Space group Cm (No. 8), 56 atoms in the conventional cell
Cell: a = 10.261 Å, b = 5.872 Å, c = 9.935 Å, β = 90.09 °
Li ×2 at 0.8344 0.5000 0.9033; neighbours 4 O at 1.91–1.96 Å
Li ×2 at 0.9940 0.0000 0.9864; neighbours 4 O at 1.79–2.07 Å
Li ×2 at 0.9931 0.0000 0.4927; neighbours 4 O at 1.82–2.05 Å
Li ×2 at 0.6639 0.0000 0.3908; neighbours 4 O at 1.87–1.95 Å
Nb ×2 at 0.6687 0.5000 0.2169; neighbours 6 O at 1.98–2.02 Å, 2 V at 2.87 Å
Nb ×4 at 0.5907 0.7771 0.7125; neighbours 6 O at 2.05–2.15 Å, 1 Nb at 2.62 Å, 1 V at 2.70 Å
V ×4 at 0.9130 0.2634 0.2132; neighbours 6 O at 2.00–2.09 Å, 1 V at 2.78 Å, 1 Nb at 2.87 Å
V ×2 at 0.8206 0.0000 0.7151; neighbours 6 O at 2.00–2.11 Å, 2 Nb at 2.70 Å
Sn ×2 at 0.8365 0.5000 0.4910; neighbours 6 O at 2.03–2.16 Å
Sn ×2 at 0.6739 0.0000 0.9939; neighbours 6 O at 2.01–2.12 Å
O ×4 at 0.9204 0.2465 0.6001; neighbours 1 Li at 1.95 Å, 1 Sn at 2.03 Å, 1 Nb at 2.08 Å, 1 V at 2.11 Å
O ×2 at 0.9797 0.5000 0.3428; neighbours 1 Li at 1.95 Å, 2 V at 2.01 Å, 1 Sn at 2.08 Å
O ×2 at 0.8260 0.5000 0.1000; neighbours 1 Li at 1.96 Å, 1 Nb at 1.99 Å, 2 V at 2.00 Å
O ×2 at 0.9986 0.0000 0.3098; neighbours 1 Li at 1.82 Å, 1 Nb at 1.98 Å, 2 V at 2.02 Å
O ×2 at 0.9971 0.0000 0.8063; neighbours 1 Li at 1.79 Å, 1 V at 2.02 Å, 2 Nb at 2.11 Å
O ×4 at 0.7542 0.2780 0.3398; neighbours 1 Li at 1.94 Å, 1 Nb at 1.99 Å, 1 V at 2.06 Å, 1 Sn at 2.16 Å
O ×2 at 0.8415 0.0000 0.0991; neighbours 1 Li at 1.93 Å, 1 Sn at 2.01 Å, 2 V at 2.05 Å
O ×2 at 0.6664 0.5000 0.5956; neighbours 1 Sn at 2.03 Å, 1 Li at 2.05 Å, 2 Nb at 2.15 Å
O ×4 at 0.7427 0.7698 0.8464; neighbours 1 Li at 1.93 Å, 1 V at 2.04 Å, 1 Nb at 2.05 Å, 1 Sn at 2.12 Å
O ×2 at 0.6773 0.0000 0.5781; neighbours 1 Li at 1.87 Å, 1 V at 2.00 Å, 2 Nb at 2.07 Å
O ×4 at 0.5854 0.7449 0.1024; neighbours 1 Nb at 2.02 Å, 1 Sn at 2.06 Å, 1 Li at 2.07 Å, 1 V at 2.09 Å
O ×2 at 0.5153 0.0000 0.8570; neighbours 1 Li at 1.91 Å, 2 Nb at 2.09 Å, 1 Sn at 2.12 Å
Volume 299.3 Å³ per formula unit, formation energy -2.428 eV/atom